MoO2 with oxides of the alkaline earth metals (calculated, from a machine-learned potential, ±0.08 eV)

element  reaction             energy per formula unit of product (eV)
Ca       CaO + MoO2 → CaMoO3  −0.20
Sr       SrO + MoO2 → SrMoO3  −0.86
Ba       BaO + MoO2 → BaMoO3  −1.37

Average voltages against Li, lowest structures at 0 K (±0.13 V)

composition without Li  step                    Li per unit of it  voltage against Li metal (V)
NbV3O8                  NbV3O8 to Li2NbV3O8     0 to 2             2.82
Nb2P3O12                Nb2P3O12 to LiNb2P3O12  0 to 1             2.24
NiCrO4                  NiCrO4 to Li2NiCrO4     0 to 2             3.26

N2O5 with oxides of the lanthanides (±0.4 eV)

| element | reaction | energy per formula unit of product (eV) |
| --- | --- | --- |
| La | La2O3 + 3 N2O5 ⟶ 2 LaN3O9 | −3.12 |
| Pr | Pr2O3 + 3 N2O5 ⟶ 2 PrN3O9 | −2.78 |
| Nd | Nd2O3 + 3 N2O5 ⟶ 2 NdN3O9 | −2.75 |
| Sm | Sm2O3 + 3 N2O5 ⟶ 2 SmN3O9 | −2.60 |
| Eu | Eu2O3 + 3 N2O5 ⟶ 2 EuN3O9 | −2.29 |
| Gd | Gd2O3 + 3 N2O5 ⟶ 2 GdN3O9 | −2.33 |
| Tb | Tb2O3 + 3 N2O5 ⟶ 2 TbN3O9 | −2.27 |
| Dy | Dy2O3 + 3 N2O5 ⟶ 2 DyN3O9 | −2.29 |
| Ho | Ho2O3 + 3 N2O5 ⟶ 2 HoN3O9 | −2.21 |
| Er | Er2O3 + 3 N2O5 ⟶ 2 ErN3O9 | −2.18 |
| Tm | Tm2O3 + 3 N2O5 ⟶ 2 TmN3O9 | −2.08 |

Y2O3 with oxides of the 4d metals (±0.18 eV)

element  reaction                 energy per formula unit of product (eV)
Zr       2 ZrO2 + Y2O3 = Y2Zr2O7  0.18
Mo       2 MoO2 + Y2O3 = Y2Mo2O7  0.46
Ru       2 RuO2 + Y2O3 = Y2Ru2O7  -0.25

Reaction energies between solids at 0 K

Lu2O3 + 3 TeO2 = Lu2Te3O9
Formation energies (kJ/mol): Lu2O3 -1917.4; TeO2 -325.1; Lu2Te3O9 -3028.8.
ΔE = 1×(-3028.8) − 1×(-1917.4) − 3×(-325.1) ≈ -136 ± 40 kJ/mol

SrO + Sm2O3 = SrSm2O4
Formation energies (kJ/mol): SrO -593; Sm2O3 -1818; SrSm2O4 -2407.
ΔE = 1×(-2407) − 1×(-593) − 1×(-1818) = 4 ± 11 kJ/mol

SrO with oxides of the 4d metals (±11 kJ/mol)

element  reaction                reaction energy per formula unit formed (kJ/mol)  change in volume (%)
Zr       ZrO2 + 2 SrO → Sr2ZrO4  -52                                               4.1
Mo       MoO2 + 2 SrO → Sr2MoO4  -85                                               -3.1
Tc       TcO2 + 2 SrO → Sr2TcO4  -112                                              -2.6
Ru       RuO2 + 2 SrO → Sr2RuO4  -85                                               -4.6